Crystal structures (computed, machine-learned potential, ±0.03 eV/atom)

### Li9Co5Mn2O16
Space group P-1 (No. 2), 32 atoms in the conventional cell
Cell: a = 4.846 Å, b = 6.338 Å, c = 8.497 Å, α = 97.56 °, β = 95.32 °, γ = 97.10 °
Li ×2 at 0.7513 0.3131 0.6999; neighbours 6 O at 2.01–2.18 Å
Li ×2 at 0.7502 0.0734 0.9376; neighbours 6 O at 2.03–2.13 Å
Li ×2 at 0.2478 0.2019 0.8229; neighbours 6 O at 1.94–2.20 Å
Li ×2 at 0.7473 0.5628 0.4350; neighbours 6 O at 1.97–2.11 Å
Li ×1 at 0.0000 0.5000 0.0000; neighbours 6 O at 2.02 Å
Mn ×2 at 0.9997 0.7469 0.7543; neighbours 6 O at 1.84–1.96 Å
Co ×2 at 0.5006 0.1238 0.3753; neighbours 6 O at 1.90–1.93 Å
Co ×2 at 0.4995 0.6234 0.8765; neighbours 6 O at 1.89–1.96 Å
Co ×1 at 0.0000 0.0000 0.5000; neighbours 6 O at 1.91 Å
O ×2 at 0.1319 0.4905 0.7799; neighbours 1 Mn at 1.85 Å, 1 Co at 1.93 Å, 4 Li at 1.97–2.05 Å
O ×2 at 0.6310 0.8650 0.4202; neighbours 3 Co at 1.90 Å, 3 Li at 2.08–2.20 Å
O ×2 at 0.1348 0.2223 0.0491; neighbours 1 Mn at 1.84 Å, 1 Co at 1.92 Å, 4 Li at 2.03–2.07 Å
O ×2 at 0.6093 0.3575 0.9150; neighbours 2 Co at 1.89 Å, 4 Li at 1.94–2.03 Å
O ×2 at 0.1307 0.7392 0.5427; neighbours 2 Co at 1.91 Å, 1 Mn at 1.96 Å, 3 Li at 2.10–2.18 Å
O ×2 at 0.6354 0.1110 0.1689; neighbours 1 Mn at 1.90 Å, 2 Co at 1.92–1.95 Å, 3 Li at 2.08–2.14 Å
O ×2 at 0.6335 0.6129 0.6655; neighbours 1 Mn at 1.91 Å, 2 Co at 1.93–1.96 Å, 3 Li at 2.08–2.10 Å
O ×2 at 0.1304 0.9857 0.2938; neighbours 2 Co at 1.91 Å, 1 Mn at 1.96 Å, 3 Li at 2.05–2.14 Å
Volume 255.2 Å³ per formula unit, formation energy -1.913 eV/atom

### Li6CoMn3O10
Space group Cm (No. 8), 40 atoms in the conventional cell
Cell: a = 12.796 Å, b = 2.843 Å, c = 9.681 Å, β = 102.18 °
Li ×2 at 0.3045 0.0000 0.9038; neighbours 6 O at 1.99–2.25 Å
Li ×2 at 0.3955 0.5000 0.6874; neighbours 6 O at 1.94–2.25 Å
Li ×2 at 0.1974 0.5000 0.1095; neighbours 6 O at 1.95–2.32 Å
Li ×2 at 0.1040 0.0000 0.3055; neighbours 6 O at 2.02–2.24 Å
Li ×2 at 0.4972 0.0000 0.4857; neighbours 6 O at 1.98–2.26 Å
Li ×2 at 0.3019 0.5000 0.4043; neighbours 6 O at 2.03–2.15 Å
Mn ×2 at 0.4949 0.5000 0.0019; neighbours 6 O at 1.83–2.03 Å
Mn ×2 at 0.2104 0.0000 0.5960; neighbours 6 O at 1.77–2.12 Å
Mn ×2 at 0.0996 0.5000 0.7966; neighbours 6 O at 1.92–2.15 Å
Co ×2 at 0.3848 0.0000 0.2172; neighbours 6 O at 1.77–2.38 Å
O ×2 at 0.4517 0.0000 0.8681; neighbours 3 Mn at 1.92–2.15 Å, 3 Li at 1.99–2.25 Å
O ×2 at 0.0625 0.0000 0.6615; neighbours 3 Mn at 1.92–2.12 Å, 3 Li at 2.20–2.24 Å
O ×2 at 0.3640 0.5000 0.0504; neighbours 1 Mn at 1.83 Å, 3 Li at 2.04–2.32 Å, 2 Co at 2.13 Å
O ×2 at 0.2516 0.0000 0.2426; neighbours 1 Co at 1.77 Å, 5 Li at 1.95–2.11 Å
O ×2 at 0.1582 0.5000 0.4711; neighbours 2 Mn at 1.89 Å, 4 Li at 2.07–2.15 Å
O ×2 at 0.1352 0.0000 0.9364; neighbours 3 Mn at 1.95–2.03 Å, 3 Li at 2.21–2.25 Å
O ×2 at 0.2490 0.5000 0.7352; neighbours 3 Mn at 1.95–2.12 Å, 3 Li at 2.02–2.17 Å
O ×2 at 0.0444 0.5000 0.1280; neighbours 2 Mn at 1.89 Å, 3 Li at 2.00–2.24 Å, 1 Co at 2.38 Å
O ×2 at 0.4542 0.5000 0.3427; neighbours 2 Co at 1.96 Å, 4 Li at 1.98–2.15 Å
O ×2 at 0.3395 0.0000 0.5561; neighbours 1 Mn at 1.77 Å, 5 Li at 1.94–2.26 Å
Volume 172.2 Å³ per formula unit, formation energy -2.026 eV/atom

### Li5Co2MnO8
Space group P2/m (No. 10), 16 atoms in the conventional cell
Cell: a = 5.769 Å, b = 2.797 Å, c = 7.995 Å, β = 90.73 °
Li ×1 at 0.5000 0.0000 0.0000; neighbours 6 O at 2.01–2.11 Å
Li ×2 at 0.2302 0.5000 0.7772; neighbours 6 O at 1.94–2.27 Å
Li ×1 at 0.0000 0.0000 0.5000; neighbours 6 O at 1.97–2.12 Å
Li ×1 at 0.0000 0.0000 0.0000; neighbours 6 O at 2.02–2.04 Å
Mn ×1 at 0.5000 0.0000 0.5000; neighbours 6 O at 1.89 Å, 2 Mn at 2.80 Å
Co ×2 at 0.2469 0.5000 0.2436; neighbours 6 O at 1.79–2.02 Å
O ×2 at 0.9714 0.0000 0.7456; neighbours 2 Co at 1.88 Å, 4 Li at 1.97–2.06 Å
O ×2 at 0.7240 0.5000 0.5044; neighbours 2 Mn at 1.90 Å, 1 Co at 2.02 Å, 3 Li at 2.12–2.27 Å
O ×2 at 0.4816 0.0000 0.2636; neighbours 1 Mn at 1.89 Å, 2 Co at 1.95 Å, 3 Li at 2.11–2.20 Å
O ×2 at 0.2521 0.5000 0.0194; neighbours 1 Co at 1.79 Å, 5 Li at 1.94–2.02 Å
Volume 129.0 Å³ per formula unit, formation energy -1.830 eV/atom

### Li5CoMn2O8
Space group Cm (No. 8), 32 atoms in the conventional cell
Cell: a = 5.085 Å, b = 2.792 Å, c = 19.696 Å, β = 97.22 °
Li ×2 at 0.3690 0.0000 0.1211; neighbours 6 O at 2.08–2.14 Å
Li ×2 at 0.5905 0.5000 0.3798; neighbours 6 O at 1.98–2.37 Å
Li ×2 at 0.4043 0.5000 0.6287; neighbours 6 O at 2.00–2.43 Å
Li ×2 at 0.6443 0.0000 0.8704; neighbours 6 O at 2.03–2.15 Å
Li ×2 at 0.4952 0.0000 0.5028; neighbours 6 O at 2.10–2.14 Å
Mn ×2 at 0.5085 0.5000 0.9969; neighbours 6 O at 1.91–2.20 Å, 2 Mn at 2.79 Å
Mn ×2 at 0.2325 0.5000 0.2453; neighbours 6 O at 1.90–2.17 Å, 2 Mn at 2.79 Å
Co ×2 at 0.7600 0.5000 0.7551; neighbours 6 O at 1.91–1.96 Å
O ×2 at 0.1668 0.5000 0.0552; neighbours 3 Mn at 1.92–2.20 Å, 3 Li at 2.09–2.11 Å
O ×2 at 0.4021 0.0000 0.2997; neighbours 3 Mn at 1.90–2.10 Å, 3 Li at 2.23–2.37 Å
O ×2 at 0.6974 0.5000 0.5701; neighbours 6 Li at 2.00–2.13 Å
O ×2 at 0.4547 0.5000 0.8071; neighbours 3 Co at 1.93–1.96 Å, 3 Li at 2.03–2.13 Å
O ×2 at 0.5670 0.5000 0.1872; neighbours 3 Mn at 1.93–2.17 Å, 3 Li at 2.08–2.14 Å
O ×2 at 0.2931 0.5000 0.4354; neighbours 6 Li at 1.98–2.14 Å
O ×2 at 0.5654 0.0000 0.7057; neighbours 3 Co at 1.91–1.93 Å, 3 Li at 2.15–2.43 Å
O ×2 at 0.8488 0.5000 0.9395; neighbours 3 Mn at 1.91–2.18 Å, 3 Li at 2.13–2.15 Å
Volume 138.7 Å³ per formula unit, formation energy -1.805 eV/atom

### Li4CoMn3O8
Space group C2/m (No. 12), 32 atoms in the conventional cell
Cell: a = 9.602 Å, b = 2.806 Å, c = 10.487 Å, β = 95.43 °
Li ×4 at 0.2427 0.5000 0.6098; neighbours 6 O at 1.98–2.31 Å
Li ×4 at 0.2500 0.0000 0.8785; neighbours 6 O at 2.06–2.49 Å
Mn ×4 at 0.4875 0.0000 0.7387; neighbours 6 O at 1.92–2.34 Å, 2 Mn at 2.81 Å
Mn ×2 at 0.0000 0.0000 0.0000; neighbours 6 O at 1.92–2.26 Å, 2 Mn at 2.81 Å
Co ×2 at 0.5000 0.5000 0.5000; neighbours 6 O at 1.92–1.96 Å
O ×4 at 0.1183 0.5000 0.4482; neighbours 2 Co at 1.92 Å, 3 Li at 1.98–2.07 Å, 1 Mn at 2.12 Å
O ×4 at 0.0988 0.0000 0.6725; neighbours 2 Mn at 1.93 Å, 1 Co at 1.96 Å, 3 Li at 2.12–2.49 Å
O ×4 at 0.1149 0.5000 0.9406; neighbours 3 Mn at 1.92–2.34 Å, 3 Li at 2.06–2.19 Å
O ×4 at 0.1224 0.0000 0.1954; neighbours 3 Mn at 1.92–2.26 Å, 3 Li at 2.06–2.31 Å
Volume 140.7 Å³ per formula unit, formation energy -2.071 eV/atom

### Li4Co3MnO8
Space group P-1 (No. 2), 16 atoms in the conventional cell
Cell: a = 2.840 Å, b = 5.738 Å, c = 8.000 Å, α = 90.94 °, β = 90.24 °, γ = 91.70 °
Li ×1 at 0.0000 0.5000 0.0000; neighbours 6 O at 2.04–2.17 Å
Li ×1 at 0.0000 0.0000 0.5000; neighbours 6 O at 1.98–2.10 Å
Li ×2 at 0.5102 0.2443 0.7531; neighbours 6 O at 2.05–2.25 Å
Mn ×1 at 0.0000 0.5000 0.5000; neighbours 6 O at 1.89–2.12 Å
Co ×1 at 0.0000 0.0000 0.0000; neighbours 6 O at 1.90–1.93 Å
Co ×2 at 0.4853 0.7539 0.7516; neighbours 6 O at 1.91–1.94 Å
O ×2 at 0.9748 0.5251 0.7464; neighbours 2 Co at 1.93 Å, 1 Mn at 1.98 Å, 3 Li at 2.04–2.25 Å
O ×2 at 0.4894 0.7746 0.9897; neighbours 3 Co at 1.91–1.93 Å, 3 Li at 2.06–2.17 Å
O ×2 at 0.5423 0.2542 0.4905; neighbours 2 Mn at 1.89–2.12 Å, 1 Co at 1.94 Å, 3 Li at 1.98–2.10 Å
O ×2 at 0.0011 0.0216 0.2377; neighbours 3 Co at 1.90 Å, 3 Li at 2.08–2.10 Å
Volume 130.3 Å³ per formula unit, formation energy -1.855 eV/atom

### Li9Co5Mn2O16
Space group C2/m (No. 12), 64 atoms in the conventional cell
Cell: a = 9.565 Å, b = 2.819 Å, c = 20.125 Å, β = 98.32 °
Li ×4 at 0.2454 0.5000 0.3169; neighbours 6 O at 1.91–2.44 Å
Li ×4 at 0.2680 0.0000 0.4454; neighbours 5 O at 2.00–2.05 Å
Li ×4 at 0.7624 0.0000 0.8196; neighbours 6 O at 1.98–2.12 Å
Li ×4 at 0.7539 0.5000 0.9399; neighbours 6 O at 2.06–2.11 Å
Li ×2 at 0.0000 0.0000 0.5000; neighbours 6 O at 2.06–2.21 Å
Mn ×4 at 0.9856 0.0000 0.2431; neighbours 6 O at 1.82–2.00 Å, 2 Mn at 2.82 Å
Co ×4 at 0.0085 0.5000 0.3857; neighbours 5 O at 1.75–2.11 Å
Co ×4 at 0.0088 0.5000 0.8806; neighbours 6 O at 1.91 Å
Co ×2 at 0.0000 0.0000 0.0000; neighbours 6 O at 1.91 Å
O ×4 at 0.0951 0.5000 0.2081; neighbours 1 Co at 1.91 Å, 2 Mn at 1.95 Å, 3 Li at 2.09–2.44 Å
O ×4 at 0.0945 0.0000 0.3249; neighbours 1 Mn at 1.82 Å, 2 Li at 2.04 Å, 2 Co at 2.11 Å
O ×4 at 0.1235 0.5000 0.4618; neighbours 1 Co at 1.75 Å, 5 Li at 2.00–2.06 Å
O ×4 at 0.6249 0.5000 0.6013; neighbours 4 Li at 1.91–2.21 Å, 2 Co at 1.94 Å
O ×4 at 0.6291 0.0000 0.7348; neighbours 2 Mn at 1.88 Å, 3 Li at 1.98–2.21 Å
O ×4 at 0.1195 0.0000 0.8501; neighbours 2 Co at 1.92 Å, 1 Mn at 2.00 Å, 3 Li at 2.06–2.12 Å
O ×4 at 0.1109 0.5000 0.9694; neighbours 3 Co at 1.91 Å, 3 Li at 2.08–2.11 Å
O ×4 at 0.1021 0.0000 0.0889; neighbours 3 Co at 1.91 Å, 3 Li at 2.09–2.11 Å
Volume 268.4 Å³ per formula unit, formation energy -1.844 eV/atom

### Li9Co5Mn2O16
Space group P1 (No. 1), 32 atoms in the conventional cell
Cell: a = 4.860 Å, b = 4.950 Å, c = 10.937 Å, α = 80.78 °, β = 85.62 °, γ = 80.35 °
Li ×1 at 0.7473 0.5654 0.9339; neighbours 6 O at 2.01–2.09 Å
Li ×1 at 0.2456 0.4424 0.0708; neighbours 6 O at 1.96–2.18 Å
Li ×1 at 0.2523 0.6871 0.8046; neighbours 6 O at 2.01–2.14 Å
Li ×1 at 0.7539 0.8169 0.6786; neighbours 6 O at 2.02–2.16 Å
Li ×1 at 0.2503 0.9373 0.5555; neighbours 6 O at 1.93–2.17 Å
Li ×1 at 0.7627 0.0591 0.4337; neighbours 6 O at 1.97–2.15 Å
Li ×1 at 0.2329 0.1808 0.3215; neighbours 6 O at 2.00–2.24 Å
Li ×1 at 0.7610 0.3096 0.2028; neighbours 6 O at 1.94–2.26 Å
Li ×1 at 0.0005 0.7411 0.2593; neighbours 6 O at 1.94–2.12 Å
Mn ×1 at 0.9992 0.0010 0.0005; neighbours 6 O at 1.86–1.94 Å
Mn ×1 at 0.5000 0.8712 0.1316; neighbours 6 O at 1.81–2.01 Å
Co ×1 at 0.4997 0.6245 0.3749; neighbours 6 O at 1.91–1.94 Å
Co ×1 at 0.0002 0.5003 0.4987; neighbours 6 O at 1.89–1.94 Å
Co ×1 at 0.4999 0.3749 0.6242; neighbours 6 O at 1.90–1.93 Å
Co ×1 at 0.9998 0.2506 0.7484; neighbours 6 O at 1.89–1.93 Å
Co ×1 at 0.4996 0.1257 0.8735; neighbours 6 O at 1.90–1.94 Å
O ×1 at 0.1301 0.3182 0.9014; neighbours 2 Co at 1.91–1.93 Å, 1 Mn at 1.93 Å, 3 Li at 2.09–2.18 Å
O ×1 at 0.6343 0.1958 0.0259; neighbours 2 Mn at 1.89–2.00 Å, 1 Co at 1.94 Å, 3 Li at 2.08–2.26 Å
O ×1 at 0.6291 0.4388 0.7781; neighbours 3 Co at 1.90–1.93 Å, 3 Li at 2.06–2.16 Å
O ×1 at 0.1288 0.5644 0.6541; neighbours 3 Co at 1.89–1.94 Å, 3 Li at 2.01–2.13 Å
O ×1 at 0.6286 0.6889 0.5276; neighbours 3 Co at 1.90–1.92 Å, 3 Li at 2.03–2.13 Å
O ×1 at 0.1351 0.8172 0.4107; neighbours 2 Co at 1.89–1.91 Å, 4 Li at 1.93–2.02 Å
O ×1 at 0.6045 0.9548 0.2751; neighbours 1 Mn at 1.81 Å, 1 Co at 1.94 Å, 4 Li at 2.03–2.12 Å
O ×1 at 0.1353 0.0847 0.1428; neighbours 2 Mn at 1.87–1.91 Å, 4 Li at 1.96–2.19 Å
O ×1 at 0.3649 0.8062 0.9714; neighbours 2 Mn at 1.90–2.01 Å, 1 Co at 1.94 Å, 3 Li at 2.08–2.14 Å
O ×1 at 0.8634 0.6891 0.0860; neighbours 2 Mn at 1.86–1.91 Å, 4 Li at 2.01–2.20 Å
O ×1 at 0.8700 0.9324 0.8468; neighbours 2 Co at 1.92 Å, 1 Mn at 1.94 Å, 3 Li at 2.07–2.15 Å
O ×1 at 0.3703 0.0585 0.7237; neighbours 3 Co at 1.90–1.93 Å, 3 Li at 2.06–2.17 Å
O ×1 at 0.8694 0.1821 0.5998; neighbours 3 Co at 1.89–1.94 Å, 3 Li at 2.02–2.13 Å
O ×1 at 0.3713 0.3103 0.4738; neighbours 3 Co at 1.90–1.91 Å, 3 Li at 2.07–2.15 Å
O ×1 at 0.8657 0.4157 0.3534; neighbours 2 Co at 1.89–1.92 Å, 4 Li at 1.94–2.00 Å
O ×1 at 0.3945 0.5553 0.2170; neighbours 1 Mn at 1.82 Å, 1 Co at 1.94 Å, 4 Li at 1.99–2.24 Å
Volume 255.7 Å³ per formula unit, formation energy -1.910 eV/atom